Relaxed crystal structures (calculated, machine-learned potential, ±5 kJ/mol per atom)

### Hf2Co3Si4
Space group Pbcn (No. 60), 36 atoms in the conventional cell
Cell: a = 6.710 Å, b = 5.177 Å, c = 13.635 Å
Hf ×8 at 0.8994 0.7671 0.6455; neighbours 7 Co at 2.69–3.36 Å, 8 Si at 2.73–3.05 Å, 3 Hf at 3.15–3.27 Å
Co ×8 at 0.7754 0.0054 0.4808; neighbours 5 Si at 2.31–2.39 Å, 3 Co at 2.61–3.06 Å, 4 Hf at 2.69–3.36 Å
Co ×4 at 0.5000 0.2254 0.2500; neighbours 6 Si at 2.28–2.47 Å, 6 Hf at 3.00–3.06 Å
Si ×8 at 0.5198 0.7816 0.5691; neighbours 5 Co at 2.32–2.47 Å, 4 Hf at 2.75–3.05 Å
Si ×8 at 0.2540 0.5185 0.6877; neighbours 3 Co at 2.28–2.31 Å, 2 Si at 2.59 Å, 4 Hf at 2.73–2.81 Å
Volume 118.4 Å³ per formula unit, formation energy -658 kJ/mol

### HfCoSi
Space group Pnma (No. 62), 12 atoms in the conventional cell
Cell: a = 6.357 Å, b = 3.810 Å, c = 7.103 Å
Hf ×4 at 0.5107 0.7500 0.1913; neighbours 6 Si at 2.72–3.31 Å, 6 Co at 2.75–3.03 Å, 6 Hf at 3.29–3.81 Å
Co ×4 at 0.6465 0.7500 0.5671; neighbours 4 Si at 2.33–2.45 Å, 6 Hf at 2.75–3.03 Å, 2 Co at 2.83 Å
Si ×4 at 0.7799 0.7500 0.8911; neighbours 4 Co at 2.33–2.45 Å, 6 Hf at 2.72–3.31 Å
Volume 43.0 Å³ per formula unit, formation energy -258 kJ/mol

### Hf3Co2Si3
Space group Cmcm (No. 63), 32 atoms in the conventional cell
Cell: a = 3.800 Å, b = 9.928 Å, c = 12.736 Å
Hf ×8 at 0.5000 0.0749 0.8833; neighbours 7 Si at 2.70–3.28 Å, 4 Co at 2.81–2.97 Å, 7 Hf at 3.30–3.80 Å
Hf ×4 at 0.5000 0.3640 0.7500; neighbours 5 Si at 2.66–2.98 Å, 4 Co at 2.99 Å, 8 Hf at 3.30–3.80 Å
Co ×8 at 0.5000 0.2212 0.4192; neighbours 4 Si at 2.26–2.44 Å, 6 Hf at 2.81–2.99 Å, 2 Co at 2.86 Å
Si ×8 at 0.5000 0.3910 0.9576; neighbours 3 Co at 2.26–2.30 Å, 1 Si at 2.42 Å, 6 Hf at 2.66–3.28 Å
Si ×4 at 0.0000 0.1637 0.7500; neighbours 2 Co at 2.44 Å, 7 Hf at 2.70–2.98 Å
Volume 120.1 Å³ per formula unit, formation energy -681 kJ/mol

### HfCoSn
Space group P-62m (No. 189), 9 atoms in the conventional cell
Cell: a = 6.528 Å, c = 4.261 Å
Hf ×3 at 0.4633 0.0000 0.5000; neighbours 6 Sn at 2.85–3.50 Å, 6 Co at 2.90–3.38 Å, 6 Hf at 3.29–4.26 Å
Co ×3 at 0.7653 0.0000 0.0000; neighbours 4 Sn at 2.56–2.62 Å, 2 Co at 2.65 Å, 6 Hf at 2.90–3.38 Å
Sn ×2 at 0.3333 0.6667 0.0000; neighbours 3 Co at 2.56 Å, 6 Hf at 2.85 Å
Sn ×1 at 0.0000 0.0000 0.5000; neighbours 6 Co at 2.62 Å, 6 Hf at 3.02–3.50 Å
Volume 52.4 Å³ per formula unit, formation energy -117 kJ/mol

### HfCo2Sn
Space group Fm-3m (No. 225), 16 atoms in the conventional cell
Cell: a = 6.210 Å
Hf ×4 at 0.0000 0.0000 0.0000; neighbours 8 Co at 2.69 Å, 6 Sn at 3.10 Å
Co ×8 at 0.7500 0.7500 0.7500; neighbours 4 Sn at 2.69 Å, 4 Hf at 2.69 Å, 6 Co at 3.10 Å
Sn ×4 at 0.0000 0.5000 0.0000; neighbours 8 Co at 2.69 Å, 6 Hf at 3.10 Å
Volume 59.9 Å³ per formula unit, formation energy -191 kJ/mol
Same arrangement of atoms: LiOsAl2, Ti2TcPt, LiRhHg2, WTc2Ga

### HfTiCo2
Space group P4/mmm (No. 123), 4 atoms in the conventional cell
Cell: a = 4.339 Å, c = 3.093 Å
Hf ×1 at 0.0000 0.0000 0.5000; neighbours 8 Co at 2.66 Å, 4 Ti at 3.07 Å, 6 Hf at 3.09–4.34 Å
Ti ×1 at 0.5000 0.5000 0.5000; neighbours 8 Co at 2.66 Å, 4 Hf at 3.07 Å, 2 Ti at 3.09 Å
Co ×2 at 0.5000 0.0000 0.0000; neighbours 4 Ti at 2.66 Å, 4 Hf at 2.66 Å, 6 Co at 3.07–3.09 Å
Volume 58.2 Å³ per formula unit, formation energy -144 kJ/mol
Same arrangement of atoms: HfTiFe2

### HfCo2Zn
Space group Fm-3m (No. 225), 16 atoms in the conventional cell
Cell: a = 5.991 Å
Hf ×4 at 0.5000 0.0000 0.0000; neighbours 8 Co at 2.59 Å, 6 Zn at 3.00 Å, 12 Hf at 4.24 Å
Zn ×4 at 0.5000 0.5000 0.0000; neighbours 8 Co at 2.59 Å, 6 Hf at 3.00 Å
Co ×8 at 0.7500 0.2500 0.7500; neighbours 4 Zn at 2.59 Å, 4 Hf at 2.59 Å, 6 Co at 3.00 Å
Volume 53.7 Å³ per formula unit, formation energy -138 kJ/mol
Same arrangement of atoms: CsK2Sb, SmRh2Ga, YZrTc2, TaFe2Ga

### Co2HgO4
Space group P-1 (No. 2), 28 atoms in the conventional cell
Cell: a = 4.882 Å, b = 5.644 Å, c = 11.490 Å, α = 89.90 °, β = 87.71 °, γ = 89.94 °
Co ×2 at 0.4952 0.7430 0.5031; neighbours 6 O at 1.87–1.94 Å
Co ×2 at 0.0049 0.7570 0.0021; neighbours 6 O at 1.87–1.94 Å
Co ×1 at 0.0000 0.5000 0.5000; neighbours 6 O at 1.89–1.91 Å
Co ×1 at 0.5000 0.5000 0.0000; neighbours 6 O at 1.88–1.92 Å
Co ×1 at 0.0000 0.0000 0.5000; neighbours 6 O at 1.89–1.91 Å
Co ×1 at 0.5000 0.0000 0.0000; neighbours 6 O at 1.89–1.91 Å
Hg ×2 at 0.3294 0.1307 0.7485; neighbours 3 O at 2.01–2.77 Å
Hg ×2 at 0.1700 0.3687 0.2483; neighbours 3 O at 2.01–2.78 Å
O ×2 at 0.6732 0.5054 0.4138; neighbours 3 Co at 1.87–1.91 Å, 1 Hg at 2.77 Å
O ×2 at 0.1617 0.4919 0.0846; neighbours 3 Co at 1.88–1.94 Å, 1 Hg at 2.01 Å
O ×2 at 0.1563 0.0042 0.0863; neighbours 3 Co at 1.87–1.91 Å, 1 Hg at 2.78 Å
O ×2 at 0.6769 0.9925 0.4154; neighbours 3 Co at 1.89–1.94 Å, 1 Hg at 2.01 Å
O ×2 at 0.8282 0.7475 0.5866; neighbours 3 Co at 1.89–1.92 Å, 1 Hg at 2.01 Å
O ×2 at 0.3396 0.7510 0.9152; neighbours 3 Co at 1.88–1.90 Å
O ×2 at 0.8215 0.2501 0.5843; neighbours 3 Co at 1.88–1.90 Å
O ×2 at 0.3424 0.2472 0.9136; neighbours 3 Co at 1.89–1.92 Å, 1 Hg at 2.01 Å
Volume 79.1 Å³ per formula unit, formation energy -714 kJ/mol


Relaxed crystal structures (±0.03 eV/atom)

### Co2CuS4
Space group Fd-3m (No. 227), 56 atoms in the conventional cell, origin choice 2
Cell: a = 9.432 Å
Co ×16 at 0.7500 0.0000 0.7500; neighbours 6 S at 2.25 Å
Cu ×8 at 0.6250 0.1250 0.1250; neighbours 4 S at 2.24 Å
S ×32 at 0.4879 0.2621 0.9879; neighbours 1 Cu at 2.24 Å, 3 Co at 2.25 Å
Volume 104.9 Å³ per formula unit, formation energy -0.504 eV/atom

---

### CoCu2Sn3S8
Space group R-3m (No. 166), 42 atoms in the conventional cell
Cell: a = 7.271 Å, c = 17.521 Å
Co ×3 at 0.3333 0.6667 0.6667; neighbours 6 S at 2.40 Å
Cu ×6 at 0.3333 0.6667 0.0532; neighbours 4 S at 2.30–2.37 Å
Sn ×9 at 0.0000 0.5000 0.5000; neighbours 6 S at 2.53–2.57 Å
S ×6 at 0.3333 0.6667 0.9181; neighbours 1 Cu at 2.37 Å, 3 Sn at 2.57 Å
S ×18 at 0.6915 0.8458 0.0803; neighbours 1 Cu at 2.30 Å, 1 Co at 2.40 Å, 2 Sn at 2.53 Å
Volume 267.4 Å³ per formula unit, formation energy -0.520 eV/atom

---

### CoCu2SnS4
Space group I-42m (No. 121), 16 atoms in the conventional cell
Cell: a = 5.370 Å, c = 10.771 Å
Co ×2 at 0.0000 0.0000 0.5000; neighbours 4 S at 2.31 Å
Cu ×4 at 0.0000 0.5000 0.2500; neighbours 4 S at 2.30 Å
Sn ×2 at 0.5000 0.5000 0.5000; neighbours 4 S at 2.41 Å
S ×8 at 0.2415 0.7585 0.3700; neighbours 2 Cu at 2.30 Å, 1 Co at 2.31 Å, 1 Sn at 2.41 Å
Volume 155.3 Å³ per formula unit, formation energy -0.493 eV/atom

---

### CoCu2Ti3S8
Space group R-3m (No. 166), 42 atoms in the conventional cell
Cell: a = 6.938 Å, c = 17.249 Å
Ti ×9 at 0.3333 0.1667 0.6667; neighbours 6 S at 2.42 Å
Co ×3 at 0.0000 0.0000 0.5000; neighbours 6 S at 2.34 Å
Cu ×6 at 0.3333 0.6667 0.5421; neighbours 4 S at 2.24 Å
S ×18 at 0.1550 0.3100 0.5819; neighbours 1 Cu at 2.25 Å, 1 Co at 2.34 Å, 2 Ti at 2.43 Å
S ×6 at 0.3333 0.6667 0.4123; neighbours 1 Cu at 2.24 Å, 3 Ti at 2.42 Å
Volume 239.7 Å³ per formula unit, formation energy -1.086 eV/atom

---

### CoCu2SnSe4
Space group I-42m (No. 121), 16 atoms in the conventional cell
Cell: a = 5.635 Å, c = 11.323 Å
Co ×2 at 0.5000 0.5000 0.0000; neighbours 4 Se at 2.42 Å
Cu ×4 at 0.5000 0.0000 0.7500; neighbours 4 Se at 2.40 Å
Sn ×2 at 0.5000 0.5000 0.5000; neighbours 4 Se at 2.55 Å
Se ×8 at 0.7602 0.7602 0.6314; neighbours 2 Cu at 2.40 Å, 1 Co at 2.42 Å, 1 Sn at 2.55 Å
Volume 179.8 Å³ per formula unit, formation energy -0.389 eV/atom

---

### CoCu2SnSe4
Space group I-4 (No. 82), 16 atoms in the conventional cell
Cell: a = 5.646 Å, c = 11.284 Å
Co ×2 at 0.0000 0.5000 0.2500; neighbours 4 Se at 2.41 Å
Cu ×2 at 0.0000 0.5000 0.7500; neighbours 4 Se at 2.41 Å
Cu ×2 at 0.5000 0.5000 0.5000; neighbours 4 Se at 2.42 Å
Sn ×2 at 0.0000 0.0000 0.5000; neighbours 4 Se at 2.55 Å
Se ×8 at 0.2604 0.7398 0.3694; neighbours 2 Cu at 2.41 Å, 1 Co at 2.41 Å, 1 Sn at 2.55 Å
Volume 179.8 Å³ per formula unit, formation energy -0.393 eV/atom

---

### SrCoCu3Se4
Space group P-43m (No. 215), 9 atoms in the conventional cell
Cell: a = 5.971 Å
Sr ×1 at 0.5000 0.5000 0.5000; neighbours 4 Se at 2.85 Å
Co ×1 at 0.0000 0.0000 0.0000; neighbours 4 Se at 2.32 Å
Cu ×3 at 0.0000 0.5000 0.0000; neighbours 4 Se at 2.51 Å
Se ×4 at 0.2245 0.2245 0.2245; neighbours 1 Co at 2.32 Å, 3 Cu at 2.51 Å, 1 Sr at 2.85 Å
Volume 212.9 Å³ per formula unit, formation energy -0.540 eV/atom

---

### ZnCoCu3Se4
Space group P-43m (No. 215), 9 atoms in the conventional cell
Cell: a = 5.600 Å
Zn ×1 at 0.5000 0.5000 0.5000; neighbours 4 Se at 2.44 Å
Co ×1 at 0.0000 0.0000 0.0000; neighbours 4 Se at 2.41 Å
Cu ×3 at 0.0000 0.5000 0.0000; neighbours 4 Se at 2.42 Å
Se ×4 at 0.2488 0.2488 0.2488; neighbours 1 Co at 2.41 Å, 3 Cu at 2.42 Å, 1 Zn at 2.44 Å
Volume 175.6 Å³ per formula unit, formation energy -0.287 eV/atom